Crystal structures (computed, ±3 kJ/mol per atom)

### KTeOF3
Space group P4_2/n (No. 86), 48 atoms in the conventional cell, origin choice 2
Cell: a = 9.980 Å, c = 7.819 Å
K ×2 at 0.7500 0.7500 0.2500; neighbours 4 F at 2.60 Å, 4 O at 3.37 Å
K ×2 at 0.7500 0.7500 0.7500; neighbours 8 F at 2.64–2.73 Å
K ×4 at 0.0000 0.5000 0.0000; neighbours 6 F at 2.65–2.78 Å, 2 O at 2.75 Å
Te ×8 at 0.9058 0.1197 0.9608; neighbours 2 O at 1.91–2.04 Å, 3 F at 1.99–2.06 Å
O ×8 at 0.5047 0.9692 0.3494; neighbours 2 Te at 1.91–2.04 Å, 2 K at 2.75–3.37 Å
F ×8 at 0.7647 0.9902 0.8904; neighbours 1 Te at 1.99 Å, 2 K at 2.64–2.78 Å
F ×8 at 0.2442 0.4307 0.5113; neighbours 1 Te at 2.06 Å, 3 K at 2.60–2.73 Å
F ×8 at 0.3102 0.8939 0.7795; neighbours 1 Te at 2.01 Å, 1 K at 2.77 Å
Volume 97.4 Å³ per formula unit, formation energy -1313 kJ/mol

### TbSe
Space group P6_3/mmc (No. 194), 4 atoms in the conventional cell
Cell: a = 4.853 Å, c = 5.669 Å
Tb ×2 at 0.3333 0.6667 0.7500; neighbours 5 Se at 2.80–2.83 Å
Se ×2 at 0.3333 0.6667 0.2500; neighbours 5 Tb at 2.80–2.83 Å
Volume 57.8 Å³ per formula unit, formation energy -333 kJ/mol
Same arrangement of atoms: ErO, CaO, HoO, SmSe